Relaxed crystal structures (computed, ±0.05 eV/atom)

### Mn3Cr3O8
Space group C2/m (No. 12), 28 atoms in the conventional cell
Cell: a = 10.355 Å, b = 5.936 Å, c = 5.901 Å, β = 124.11 °
Mn ×4; neighbours 4 O at 1.99–2.04 Å
Mn ×2; neighbours 6 O at 1.95–2.17 Å
Cr ×4; neighbours 6 O at 1.97–2.01 Å
Cr ×2; neighbours 6 O at 1.99 Å
O ×4; neighbours 3 Cr at 1.99 Å, 1 Mn at 2.04 Å
O ×8; neighbours 2 Mn at 1.95–2.04 Å, 2 Cr at 2.00 Å
O ×4; neighbours 2 Cr at 1.97 Å, 2 Mn at 1.99–2.17 Å
Volume 150.2 Å³ per formula unit, formation energy -2.273 eV/atom

---

### Ba2PdH2S10O34
Space group P1 (No. 1), 49 atoms in the conventional cell
Cell: a = 8.673 Å, b = 9.598 Å, c = 10.020 Å, α = 84.04 °, β = 67.07 °, γ = 82.47 °
Ba ×1; neighbours 10 O at 2.63–3.33 Å
Ba ×1; neighbours 9 O at 2.61–2.91 Å
H ×1; neighbours 1 O at 0.97 Å
H ×1; neighbours 1 O at 0.97 Å
Pd ×1; neighbours 4 O at 1.96–2.11 Å
S ×1; neighbours 3 O at 1.44–1.69 Å
S ×1; neighbours 3 O at 1.43–1.95 Å
S ×1; neighbours 2 O at 1.43–1.44 Å
S ×1; neighbours 2 O at 1.43 Å
S ×1; neighbours 4 O at 1.42–1.73 Å
S ×1; neighbours 4 O at 1.43–1.65 Å
S ×1; neighbours 4 O at 1.42–1.74 Å
S ×1; neighbours 3 O at 1.41 Å
S ×1; neighbours 4 O at 1.42–1.59 Å
S ×1; neighbours 4 O at 1.42–1.77 Å
O ×1; neighbours 1 S at 1.44 Å, 1 Ba at 2.91 Å
O ×1; neighbours 1 S at 1.43 Å
O ×1; neighbours 1 O at 1.45 Å, 1 S at 1.73 Å, 1 Pd at 2.11 Å
O ×1; neighbours 1 O at 1.46 Å, 1 S at 1.65 Å
O ×1; neighbours 2 S at 1.59–1.68 Å
O ×1; neighbours 2 S at 1.54–1.77 Å
O ×1; neighbours 1 O at 1.45 Å, 1 S at 1.69 Å
O ×1; neighbours 1 O at 1.46 Å, 1 S at 1.95 Å, 1 Pd at 2.08 Å
O ×1; neighbours 1 S at 1.43 Å
O ×1; neighbours 1 S at 1.43 Å
O ×1; neighbours 1 S at 1.44 Å, 1 Ba at 2.76 Å
O ×1; neighbours 1 S at 1.44 Å, 1 Ba at 2.89 Å
O ×1; neighbours 1 S at 1.42 Å
O ×1; neighbours 1 S at 1.43 Å
O ×1; neighbours 1 S at 1.42 Å, 1 Ba at 3.29 Å
O ×1; neighbours 1 S at 1.46 Å, 2 Ba at 2.70–2.99 Å
O ×1; neighbours 1 S at 1.46 Å, 2 Ba at 2.72–2.83 Å
O ×1; neighbours 1 S at 1.44 Å, 1 Ba at 2.88 Å
O ×1; neighbours 1 S at 1.41 Å
O ×1; neighbours 1 S at 1.43 Å
O ×1; neighbours 1 O at 1.45 Å, 1 Pd at 1.96 Å, 1 Ba at 2.63 Å
O ×1; neighbours 1 O at 1.47 Å, 1 Pd at 1.98 Å, 1 Ba at 2.61 Å
O ×1; neighbours 1 S at 1.42 Å, 1 Ba at 2.70 Å
O ×1; neighbours 1 S at 1.42 Å, 1 Ba at 2.84 Å
O ×1; neighbours 1 S at 1.44 Å
O ×1; neighbours 1 S at 1.42 Å
O ×1; neighbours 2 S at 1.53–1.74 Å
O ×1; neighbours 1 S at 1.42 Å
O ×1; neighbours 1 H at 0.97 Å, 1 O at 1.45 Å, 1 Ba at 3.33 Å
O ×1; neighbours 1 H at 0.97 Å, 1 O at 1.47 Å, 1 Ba at 2.77 Å
O ×1; neighbours 1 S at 1.42 Å, 1 Ba at 2.78 Å
O ×1; neighbours 1 S at 1.43 Å, 1 Ba at 2.76 Å
O ×1; neighbours 1 S at 1.42 Å, 1 Ba at 2.78 Å
O ×1; neighbours 1 S at 1.43 Å, 1 Ba at 2.63 Å
Volume 760.3 Å³ per formula unit, formation energy -1.270 eV/atom

---

### MgMo2W2Te2Se4S2
Space group Cm (No. 8), 26 atoms in the conventional cell
Cell: a = 5.711 Å, b = 3.297 Å, c = 28.873 Å, β = 93.76 °
Mg ×2; neighbours 1 S at 2.74 Å, 1 Te at 3.10 Å
Te ×2; neighbours 3 Mo at 2.68 Å, 1 Mg at 3.10 Å, 6 Te at 3.30 Å
Te ×2; neighbours 3 Mo at 2.68 Å, 6 Te at 3.30 Å
Mo ×2; neighbours 6 Te at 2.68 Å, 6 Mo at 3.30 Å
Mo ×2; neighbours 6 Se at 2.52 Å
W ×2; neighbours 6 Se at 2.53 Å
W ×2; neighbours 6 S at 2.43 Å
Se ×2; neighbours 3 W at 2.53 Å
Se ×2; neighbours 3 Mo at 2.52 Å
Se ×2; neighbours 3 Mo at 2.52 Å
Se ×2; neighbours 3 W at 2.53 Å
S ×2; neighbours 3 W at 2.44 Å, 1 Mg at 2.74 Å
S ×2; neighbours 3 W at 2.43 Å
Volume 271.2 Å³ per formula unit, formation energy -0.554 eV/atom